Lowest-energy products of mixtures of solids, 0 K (calculated)

3 PuF4 + Ti ⟶ 3 PuF3 + TiF3   -155 ± 7 kcal/mol
SbCl3 + 3 Rb ⟶ Sb + 3 RbCl   -219 ± 3 kcal/mol
MoCl6 + 6 K ⟶ Mo + 6 KCl   -502 ± 6 kcal/mol
CuBr2 + IrBr3: no products of lower energy found
BiBr3 + In ⟶ Bi + InBr3   -29 ± 2 kcal/mol
Ca3N2 + AlN ⟶ Ca3AlN3   -9 ± 6 kcal/mol

---

LiF + Mn: no products of lower energy found
CuS + Mn = Cu + MnS   -1.70 ± 0.1 eV
Sm2S3 + Rb2S = 2 RbSmS2   -1.40 ± 0.18 eV
BaTe + Nd2Te3: no products of lower energy found
ErCl3 + 3 Rb = Er + 3 RbCl   -3.51 ± 0.14 eV
Hg2I2 + Tc: no products of lower energy found
3 GeSe + 3 Na2Se = Ge + 2 Na3GeSe3   -1.58 ± 0.6 eV
9 TlI + 3 PbI2 = 2 Tl4PbI6 + TlPbI3   -0.26 ± 0.2 eV

---

MoCl4 + GaCl3: no products of lower energy found
Eu2O3 + 2 HfO2 -> Eu2Hf2O7   -39 ± 18 kJ/mol